## Median bond lengths in relaxed crystals (computed)

| bond | neighbours | average length, median (Å) | average length, middle 80% (Å) | crystals | example |
| --- | --- | --- | --- | --- | --- |
| Cr(VI)–N | 4 | 1.76 | 1.73–1.79 | 7 | Li15Cr2N9 |

## Relaxed crystal structures (±1.2 kcal/mol per atom)

NaCrNO6
Space group P1 (No. 1), 36 atoms in the conventional cell
Cell: a = 7.283 Å, b = 8.198 Å, c = 9.086 Å, α = 91.74 °, β = 103.86 °, γ = 95.72 °
Na ×1 at 0.3662 0.8297 0.0166
Na ×1 at 0.1577 0.3309 0.9881
Na ×1 at 0.6336 0.2602 0.4947
Na ×1 at 0.8004 0.7309 0.4966
Cr ×1 at 0.1773 0.0564 0.6432
Cr ×1 at 0.3103 0.4987 0.3326
Cr ×1 at 0.7681 0.9842 0.8393
Cr ×1 at 0.7294 0.4600 0.1494
N ×1 at 0.0123 0.9803 0.1949
N ×1 at 0.4886 0.5429 0.7777
N ×1 at 0.5135 0.8996 0.4040
N ×1 at 0.0096 0.5222 0.7821
O ×1 at 0.1913 0.2347 0.7271
O ×1 at 0.2924 0.6341 0.2064
O ×1 at 0.7761 0.8144 0.7473
O ×1 at 0.7248 0.3154 0.2650
O ×1 at 0.2385 0.9180 0.7612
O ×1 at 0.2717 0.3158 0.2549
O ×1 at 0.7186 0.1323 0.7287
O ×1 at 0.7534 0.6391 0.2355
O ×1 at 0.4327 0.9230 0.5220
O ×1 at 0.1109 0.5047 0.4317
O ×1 at 0.0105 0.0650 0.9468
O ×1 at 0.4473 0.5684 0.9362
O ×1 at 0.8886 0.4447 0.0544
O ×1 at 0.6317 0.9594 0.9548
O ×1 at 0.5133 0.5227 0.4580
O ×1 at 0.9661 0.0049 0.5365
O ×1 at 0.0684 0.8873 0.2808
O ×1 at 0.5536 0.4230 0.7666
O ×1 at 0.5011 0.0023 0.3136
O ×1 at 0.8958 0.4894 0.6705
O ×1 at 0.0820 0.9455 0.0483
O ×1 at 0.4856 0.4289 0.0216
O ×1 at 0.3518 0.0765 0.5197
O ×1 at 0.1267 0.6548 0.4931
Volume 130.8 Å³ per formula unit, formation energy −202 kcal/mol

---

CrNb2N3
Space group Immm (No. 71), 12 atoms in the conventional cell
Cell: a = 2.853 Å, b = 3.634 Å, c = 11.580 Å
Nb ×4 at 0.0000 0.5000 0.8502
Cr ×2 at 0.5000 0.0000 0.0000
N ×2 at 0.0000 0.0000 0.5000
N ×4 at 0.0000 0.5000 0.6716
Volume 60.0 Å³ per formula unit, formation energy −104 kcal/mol

---

CrNbN2
Space group P4/nmm (No. 129), 8 atoms in the conventional cell, origin choice 2
Cell: a = 3.160 Å, c = 8.331 Å
Nb ×2 at 0.2500 0.2500 0.6189
Cr ×2 at 0.2500 0.2500 0.1264
N ×2 at 0.2500 0.2500 0.3593
N ×2 at 0.7500 0.2500 0.0000
Volume 41.6 Å³ per formula unit, formation energy −30 kcal/mol

---

Cr3Nb3N
Space group Fd-3m (No. 227), 112 atoms in the conventional cell, origin choice 2
Cell: a = 11.456 Å
Nb ×48 at 0.8750 0.8750 0.6835
Cr ×16 at 0.0000 0.7500 0.2500
Cr ×32 at 0.7952 0.9548 0.4548
N ×16 at 0.5000 0.7500 0.2500
Volume 94.0 Å³ per formula unit, formation energy −72 kcal/mol
Same arrangement of atoms: Fe3Ti3O, Cr3Ta3N, Zr3V3O, Mn3Ti3O

---

CrNbN3
Space group P4/nmm (No. 129), 10 atoms in the conventional cell, origin choice 2
Cell: a = 3.388 Å, c = 9.448 Å
Nb ×2 at 0.2500 0.2500 0.6217
Cr ×2 at 0.2500 0.2500 0.0916
N ×2 at 0.2500 0.2500 0.2756
N ×2 at 0.7500 0.2500 0.0000
N ×2 at 0.2500 0.7500 0.5000
Volume 54.2 Å³ per formula unit, formation energy −15 kcal/mol

---

Ni2CrN3
Space group Cmc2_1 (No. 36), 24 atoms in the conventional cell
Cell: a = 8.690 Å, b = 5.091 Å, c = 5.317 Å
Cr ×4 at 0.5000 0.1639 0.9565
Ni ×8 at 0.6478 0.6833 0.0239
N ×8 at 0.1705 0.1602 0.3814
N ×4 at 0.5000 0.1600 0.3049
Volume 58.8 Å³ per formula unit, formation energy 16 kcal/mol

---

NiCrN2
Space group P6_3/mmc (No. 194), 8 atoms in the conventional cell
Cell: a = 2.748 Å, c = 10.209 Å
Cr ×2 at 0.3333 0.6667 0.2500
Ni ×2 at 0.0000 0.0000 0.0000
N ×4 at 0.6667 0.3333 0.1323
Volume 33.4 Å³ per formula unit, formation energy −1 kcal/mol

---

Ni3CrN3
Space group P6_3/m (No. 176), 14 atoms in the conventional cell
Cell: a = 6.162 Å, c = 4.159 Å
Cr ×2 at 0.6667 0.3333 0.7500
Ni ×6 at 0.8914 0.6043 0.2500
N ×6 at 0.9473 0.6270 0.7500
Volume 68.4 Å³ per formula unit, formation energy 37 kcal/mol

## Relaxed crystal structure (±0.05 eV/atom)

MnCrN2
Space group Pna2_1 (No. 33), 16 atoms in the conventional cell
Cell: a = 5.548 Å, b = 6.460 Å, c = 5.193 Å
Mn ×4 at 0.0894 0.8776 0.9895; neighbours 4 N at 2.06–2.09 Å
Cr ×4 at 0.0760 0.3733 0.9915; neighbours 4 N at 1.85 Å
N ×4 at 0.1014 0.8578 0.3911; neighbours 2 Cr at 1.86 Å, 2 Mn at 2.07–2.09 Å
N ×4 at 0.0625 0.3919 0.3498; neighbours 2 Cr at 1.85 Å, 2 Mn at 2.06 Å
Volume 46.5 Å³ per formula unit, formation energy -0.305 eV/atom

## Relaxed crystal structures (±0.05 eV per atom)

### CrN2
Space group P2_1 (No. 4), 36 atoms in the conventional cell
Cell: a = 9.002 Å, b = 4.994 Å, c = 9.734 Å, β = 103.76 °
Cr ×2 at 0.2740 0.8597 0.0894; neighbours 4 N at 1.65–2.00 Å
Cr ×2 at 0.7710 0.6491 0.5910; neighbours 4 N at 1.64–2.00 Å
Cr ×2 at 0.4799 0.8831 0.6872; neighbours 5 N at 1.59–1.98 Å, 1 Cr at 2.52 Å
Cr ×2 at 0.1081 0.4855 0.6804; neighbours 5 N at 1.68–2.01 Å, 2 Cr at 2.57–2.60 Å
Cr ×2 at 0.9875 0.6113 0.1813; neighbours 5 N at 1.59–2.03 Å, 1 Cr at 2.57 Å
Cr ×2 at 0.6089 0.0119 0.1761; neighbours 5 N at 1.72–2.01 Å, 2 Cr at 2.52–2.60 Å
N ×2 at 0.0461 0.8441 0.7430; neighbours 2 Cr at 1.59–2.01 Å
N ×2 at 0.2954 0.6794 0.6749; neighbours 3 Cr at 1.72–1.96 Å
N ×2 at 0.5514 0.6465 0.2329; neighbours 2 Cr at 1.59–2.01 Å
N ×2 at 0.8013 0.8172 0.1738; neighbours 3 Cr at 1.68–1.99 Å
N ×2 at 0.8486 0.8100 0.4782; neighbours 2 Cr at 1.64–1.89 Å
N ×2 at 0.6104 0.5080 0.5054; neighbours 2 Cr at 1.65–1.96 Å
N ×2 at 0.3527 0.6920 0.9747; neighbours 2 Cr at 1.68–1.82 Å
N ×2 at 0.1070 0.9922 0.0114; neighbours 2 Cr at 1.65–1.96 Å
N ×2 at 0.0799 0.8847 0.3320; neighbours 3 Cr at 1.74–2.03 Å
N ×2 at 0.2995 0.4443 0.3001; neighbours 1 N at 1.22 Å, 2 Cr at 1.98–2.00 Å
N ×2 at 0.5848 0.6073 0.8214; neighbours 3 Cr at 1.81–1.98 Å
N ×2 at 0.7876 0.0737 0.7920; neighbours 1 N at 1.22 Å, 2 Cr at 1.99 Å
Volume 35.4 Å³ per formula unit, formation energy 1.13 eV per formula unit

### LiCoC2O6
Space group R-3 (No. 148), 30 atoms in the conventional cell
Cell: a = 4.467 Å, c = 14.485 Å
Li ×3 at 0.6667 0.3333 0.3333; neighbours 6 O at 2.11 Å
Co ×3 at 0.3333 0.6667 0.1667; neighbours 6 O at 1.91 Å
C ×6 at 0.0000 0.0000 0.2415; neighbours 3 O at 1.28 Å
O ×18 at 0.3891 0.3509 0.0901; neighbours 1 C at 1.28 Å, 1 Co at 1.91 Å, 1 Li at 2.11 Å
Volume 83.4 Å³ per formula unit, formation energy −16.16 eV per formula unit

### Bi2B8O15
Space group P-1 (No. 2), 50 atoms in the conventional cell
Cell: a = 4.304 Å, b = 6.460 Å, c = 21.698 Å, α = 92.34 °, β = 90.18 °, γ = 105.27 °
Bi ×2 at 0.8979 0.6267 0.0688; neighbours 6 O at 2.11–2.77 Å
Bi ×2 at 0.3891 0.1001 0.4300; neighbours 6 O at 2.10–2.83 Å
B ×2 at 0.3620 0.3175 0.5708; neighbours 4 O at 1.44–1.50 Å
B ×2 at 0.1508 0.2134 0.0742; neighbours 4 O at 1.45–1.49 Å
B ×2 at 0.0578 0.4671 0.4313; neighbours 3 O at 1.35–1.39 Å
B ×2 at 0.5708 0.9969 0.0703; neighbours 3 O at 1.35–1.39 Å
B ×2 at 0.5981 0.6599 0.3141; neighbours 3 O at 1.34–1.38 Å
B ×2 at 0.0474 0.7498 0.8166; neighbours 3 O at 1.34–1.38 Å
B ×2 at 0.3142 0.0401 0.7550; neighbours 3 O at 1.35–1.37 Å
B ×2 at 0.6646 0.3140 0.2726; neighbours 3 O at 1.35–1.38 Å
O ×2 at 0.3846 0.4835 0.4366; neighbours 2 B at 1.39–1.47 Å, 1 Bi at 2.48 Å
O ×2 at 0.8979 0.0120 0.0656; neighbours 2 B at 1.39–1.46 Å, 1 Bi at 2.49 Å
O ×2 at 0.4689 0.1782 0.0727; neighbours 2 B at 1.35–1.45 Å
O ×2 at 0.3912 0.7905 0.0723; neighbours 1 B at 1.36 Å, 2 Bi at 2.11–2.66 Å
O ×2 at 0.9546 0.6475 0.4348; neighbours 2 B at 1.35–1.44 Å
O ×2 at 0.8800 0.2603 0.4226; neighbours 1 B at 1.36 Å, 2 Bi at 2.10–2.67 Å
O ×2 at 0.3874 0.1426 0.5276; neighbours 1 B at 1.47 Å, 2 Bi at 2.12–2.27 Å
O ×2 at 0.8745 0.6293 0.9715; neighbours 1 B at 1.47 Å, 2 Bi at 2.11–2.28 Å
O ×2 at 0.6052 0.7719 0.3677; neighbours 2 B at 1.34–1.50 Å, 1 Bi at 2.83 Å
O ×2 at 0.8868 0.6710 0.8667; neighbours 2 B at 1.34–1.49 Å, 1 Bi at 2.77 Å
O ×2 at 0.1309 0.6090 0.7741; neighbours 2 B at 1.37–1.38 Å
O ×2 at 0.1326 0.9667 0.8053; neighbours 2 B at 1.37 Å
O ×2 at 0.5566 0.4405 0.3137; neighbours 2 B at 1.35–1.38 Å
O ×2 at 0.5603 0.0968 0.2811; neighbours 2 B at 1.37 Å
O ×2 at 0.3666 0.2489 0.7423; neighbours 2 B at 1.35–1.37 Å
Volume 290.7 Å³ per formula unit, formation energy −60.37 eV per formula unit